Crystal structure (calculated, ±0.7 kcal/mol per atom)

K3DyF6
Space group I4/mmm (No. 139), 20 atoms in the conventional cell
Cell: a = 6.969 Å, c = 9.138 Å
K ×4 at 0.0000 0.5000 0.2500; neighbours 4 F at 2.64 Å
K ×2 at 0.0000 0.0000 0.5000; neighbours 2 F at 2.38 Å
Dy ×2 at 0.5000 0.5000 0.5000; neighbours 6 F at 2.16–2.19 Å
F ×8 at 0.3100 0.0000 0.0000; neighbours 1 Dy at 2.16 Å, 2 K at 2.64 Å
F ×4 at 0.5000 0.5000 0.7395; neighbours 1 Dy at 2.19 Å, 1 K at 2.38 Å
Volume 221.9 Å³ per formula unit, formation energy -789 kcal/mol